Relaxed crystal structures (computed, ±0.05 eV/atom)

Y2CoCu
Space group P4/mmm (No. 123), 4 atoms in the conventional cell
Cell: a = 4.825 Å, c = 3.401 Å
Y ×2 at 0.0000 0.5000 0.5000; neighbours 4 Cu at 2.95 Å, 4 Co at 2.95 Å, 6 Y at 3.40 Å
Co ×1 at 0.0000 0.0000 0.0000; neighbours 8 Y at 2.95 Å, 2 Co at 3.40 Å
Cu ×1 at 0.5000 0.5000 0.0000; neighbours 8 Y at 2.95 Å
Volume 79.2 Å³ per formula unit, formation energy -0.182 eV/atom

---

CoCuZn2
Space group I-4m2 (No. 119), 8 atoms in the conventional cell
Cell: a = 3.618 Å, c = 7.606 Å
Zn ×2 at 0.5000 0.5000 0.0000; neighbours 4 Co at 2.56 Å, 4 Cu at 2.62 Å, 4 Zn at 2.62 Å
Zn ×2 at 0.0000 0.5000 0.2500; neighbours 4 Cu at 2.56 Å, 4 Zn at 2.62 Å, 4 Co at 2.62 Å
Co ×2 at 0.0000 0.0000 0.0000; neighbours 8 Zn at 2.56–2.62 Å, 4 Cu at 2.62 Å
Cu ×2 at 0.5000 0.0000 0.2500; neighbours 8 Zn at 2.56–2.62 Å, 4 Co at 2.62 Å
Volume 49.8 Å³ per formula unit, formation energy -0.004 eV/atom

---

Zr8Co3Cu
Space group C222 (No. 21), 24 atoms in the conventional cell
Cell: a = 5.366 Å, b = 9.135 Å, c = 9.008 Å
Zr ×4 at 0.2500 0.2500 0.4157; neighbours 2 Cu at 2.76 Å, 2 Co at 2.76 Å, 11 Zr at 3.00–3.46 Å
Zr ×4 at 0.2500 0.7500 0.9174; neighbours 4 Co at 2.75 Å, 11 Zr at 3.00–3.41 Å
Zr ×8 at 0.2474 0.9154 0.2429; neighbours 3 Co at 2.67–2.78 Å, 1 Cu at 2.79 Å, 11 Zr at 3.02–3.46 Å
Co ×2 at 0.0000 0.0000 0.0000; neighbours 8 Zr at 2.67–2.75 Å, 2 Co at 2.68 Å
Co ×2 at 0.0000 0.0000 0.5000; neighbours 2 Cu at 2.68 Å, 8 Zr at 2.76–2.78 Å
Co ×2 at 0.5000 0.0000 0.0000; neighbours 2 Co at 2.68 Å, 8 Zr at 2.69–2.75 Å
Cu ×2 at 0.5000 0.0000 0.5000; neighbours 2 Co at 2.68 Å, 8 Zr at 2.76–2.79 Å
Volume 220.8 Å³ per formula unit, formation energy -0.201 eV/atom

---

Zr2CoCu
Space group Fm-3m (No. 225), 16 atoms in the conventional cell
Cell: a = 6.430 Å
Zr ×8 at 0.7500 0.2500 0.2500; neighbours 4 Co at 2.78 Å, 4 Cu at 2.78 Å, 6 Zr at 3.21 Å
Co ×4 at 0.0000 0.5000 0.0000; neighbours 8 Zr at 2.78 Å, 6 Cu at 3.21 Å
Cu ×4 at 0.0000 0.0000 0.0000; neighbours 8 Zr at 2.78 Å, 6 Co at 3.21 Å
Volume 66.5 Å³ per formula unit, formation energy -0.211 eV/atom

---

DyCo2
Space group Fd-3m (No. 227), 24 atoms in the conventional cell, origin choice 2
Cell: a = 7.170 Å
Dy ×8 at 0.6250 0.6250 0.6250; neighbours 12 Co at 2.97 Å, 4 Dy at 3.10 Å
Co ×16 at 0.7500 0.7500 0.0000; neighbours 6 Co at 2.54 Å, 6 Dy at 2.97 Å
Volume 46.1 Å³ per formula unit, formation energy -0.207 eV/atom

---

Dy2Co17
Space group R-3m (No. 166), 57 atoms in the conventional cell
Cell: a = 8.278 Å, c = 12.098 Å
Dy ×6 at 0.3333 0.6667 0.3231; neighbours 19 Co at 2.96–3.21 Å, 4 Dy at 3.79–4.79 Å
Co ×9 at 0.1667 0.3333 0.8333; neighbours 10 Co at 2.37–2.54 Å, 2 Dy at 3.21 Å
Co ×18 at 0.9563 0.3333 0.3333; neighbours 10 Co at 2.37–2.66 Å, 2 Dy at 2.96 Å
Co ×18 at 0.1655 0.3310 0.1799; neighbours 9 Co at 2.39–2.58 Å, 3 Dy at 2.97–3.16 Å
Co ×6 at 0.3333 0.6667 0.5705; neighbours 13 Co at 2.33–2.66 Å, 1 Dy at 2.99 Å
Volume 239.3 Å³ per formula unit, formation energy -0.092 eV/atom


Relaxed crystal structure

Dy4Co
Space group I4_1/amd (No. 141), 20 atoms in the conventional cell, origin choice 2
Cell: a = 8.294 Å, c = 7.882 Å
Dy ×16 at 0.5000 0.5474 0.7102; neighbours 2 Co at 2.56–3.13 Å, 13 Dy at 3.36–4.63 Å
Co ×4 at 0.0000 0.2500 0.8750; neighbours 8 Dy at 2.56–3.13 Å
Volume 135.6 Å³ per formula unit, formation energy -0.079 eV/atom